## Isostructural Q4PdO6, Q = Ca, Sr and Ba, R-3c (No. 167) (computed, ±0.03 eV per atom)

compound  a (Å)   c (Å)   formation energy from the elements (eV per formula unit)
Ca4PdO6   9.249   11.170  −28.34
Sr4PdO6   9.668   11.845  −27.49
Ba4PdO6   10.151  12.625  −26.14


## Median bond lengths in relaxed crystals

bond	neighbours	average length, median (Å)	average length, middle 80% (Å)	crystals	example
Pd(II)–O	4	2.02	2.00–2.05	43	PdNd4O7
Ag(II)–O	4	2.09	2.01–2.16	13	AgSrO2
Cd(II)–O	4	2.21	2.13–2.27	34	Rb2CdSi5O12


## Mixtures of solids and their lowest-energy products at 0 K

PdO + Cr2O3: no products of lower energy found

Rh2S3 + H2S: no products of lower energy found

PbF2 + 2 Cs = Pb + 2 CsF
Formation energies (kJ/mol): PbF2 -672.0; Cs 0.0; Pb 0.0; CsF -555.3.
ΔE = 1×(0.0) + 2×(-555.3) − 1×(-672.0) − 2×(0.0) ≈ -439 ± 10 kJ/mol

GaN + YN: no products of lower energy found

SrS + HfS2 = SrHfS3
Formation energies (kJ/mol): SrS -479.6; HfS2 -515.1; SrHfS3 -1005.3.
ΔE = 1×(-1005.3) − 1×(-479.6) − 1×(-515.1) ≈ -11 ± 11 kJ/mol

Mg3N2 + Zn: no products of lower energy found


PdO + Rb2O -> Pd + Rb2O2   -7 ± 2 kcal/mol
RuBr3 + BeBr2: no products of lower energy found
SnBr2 + Mn -> Sn + MnBr2   -34 ± 1.8 kcal/mol


## Isostructural GPdP, G = Ce, Pr, Nd, Sm and Gd, P6_3/mmc (No. 194) (±0.05 eV per atom)

| compound | a (Å) | c (Å) | volume per formula unit (Å³) | formation energy (eV per formula unit) |
| --- | --- | --- | --- | --- |
| CePdP | 4.221 | 7.772 | 60.0 | -4.21 |
| PrPdP | 4.212 | 7.717 | 59.3 | -4.18 |
| NdPdP | 4.198 | 7.665 | 58.5 | -4.17 |
| SmPdP | 4.178 | 7.573 | 57.2 | -4.13 |
| GdPdP | 4.161 | 7.497 | 56.2 | -4.10 |


## Relaxed crystal structures (±5 kJ/mol per atom)

LiPdPb2
Space group Amm2 (No. 38), 8 atoms in the conventional cell
Cell: a = 4.425 Å, b = 3.521 Å, c = 10.280 Å
Li ×2 at 0.0000 0.0000 0.6765
Pd ×2 at 0.5000 0.5000 0.3199
Pb ×2 at 0.0000 0.0000 0.4009
Pb ×2 at 0.5000 0.5000 0.6015
Volume 80.1 Å³ per formula unit, formation energy -103 kJ/mol

Al38O21
Space group P1 (No. 1), 59 atoms in the conventional cell
Cell: a = 5.451 Å, b = 5.550 Å, c = 48.230 Å, α = 91.29 °, β = 90.35 °, γ = 119.40 °
Al ×1 at 0.0282 0.5361 0.0126
Al ×1 at 0.5290 0.0368 0.0125
Al ×1 at 0.5289 0.5368 0.0126
Al ×1 at 0.6841 0.8528 0.9627
Al ×1 at 0.1839 0.8528 0.9626
Al ×1 at 0.6842 0.3535 0.9627
Al ×1 at 0.1843 0.3533 0.9628
Al ×1 at 0.3396 0.6702 0.9132
Al ×1 at 0.8412 0.6716 0.9134
Al ×1 at 0.3400 0.1710 0.9134
Al ×1 at 0.8414 0.1718 0.9138
Al ×1 at 0.9966 0.9884 0.8634
Al ×1 at 0.4977 0.9893 0.8645
Al ×1 at 0.9967 0.4887 0.8633
Al ×1 at 0.4979 0.4889 0.8641
Al ×1 at 0.6535 0.8065 0.8147
Al ×1 at 0.1611 0.3112 0.8146
Al ×1 at 0.6515 0.3039 0.8142
Al ×1 at 0.1607 0.8102 0.8149
Al ×1 at 0.8165 0.1260 0.7672
Al ×1 at 0.8125 0.6287 0.7679
Al ×1 at 0.3035 0.6218 0.7587
Al ×1 at 0.3063 0.1260 0.7580
Al ×1 at 0.6316 0.0215 0.7160
Al ×1 at 0.5425 0.4615 0.7026
Al ×1 at 0.1256 0.5401 0.6864
Al ×1 at 0.0327 0.9956 0.6694
Al ×1 at 0.9836 0.6739 0.6246
Al ×1 at 0.8529 0.1764 0.6129
Al ×1 at 0.4567 0.4026 0.6023
Al ×1 at 0.4340 0.9539 0.5576
Al ×1 at 0.9005 0.8834 0.5636
Al ×1 at 0.1312 0.8852 0.5085
Al ×1 at 0.4094 0.4535 0.5218
Al ×1 at 0.8463 0.3178 0.5071
Al ×1 at 0.7457 0.8101 0.4688
Al ×1 at 0.1817 0.3423 0.4659
Al ×1 at 0.0281 0.0363 0.0126
O ×1 at 0.3367 0.6448 0.7173
O ×1 at 0.3620 0.1366 0.7206
O ×1 at 0.7793 0.3282 0.6937
O ×1 at 0.7733 0.8323 0.6938
O ×1 at 0.2758 0.3419 0.6745
O ×1 at 0.1511 0.7609 0.6600
O ×1 at 0.9122 0.9606 0.6343
O ×1 at 0.6609 0.3264 0.6278
O ×1 at 0.2723 0.1118 0.5793
O ×1 at 0.1913 0.4951 0.6121
O ×1 at 0.7954 0.6531 0.5918
O ×1 at 0.7534 0.0936 0.5783
O ×1 at 0.0753 0.7355 0.5422
O ×1 at 0.5418 0.7029 0.5475
O ×1 at 0.0404 0.1594 0.5244
O ×1 at 0.5077 0.1617 0.5240
O ×1 at 0.2218 0.5745 0.4967
O ×1 at 0.7427 0.6068 0.4987
O ×1 at 0.7976 0.1595 0.4722
O ×1 at 0.1402 0.0022 0.4727
O ×1 at 0.4712 0.5714 0.4485
Volume 1270.8 Å³ per formula unit, formation energy -10497 kJ/mol


## Isostructural E2Pd2Pb, E = La, Ce, Pr, Nd, Sm and Tb, P4/mbm (No. 127) (±1.2 kcal/mol per atom)

compound: La2Pd2Pb, Ce2Pd2Pb, Pr2Pd2Pb, Nd2Pd2Pb, Sm2Pd2Pb, Tb2Pd2Pb
a (Å): 7.907, 7.794, 7.814, 7.789, 7.754, 7.709
c (Å): 3.911, 3.846, 3.824, 3.796, 3.746, 3.670
volume per formula unit (Å³): 122.2, 116.8, 116.7, 115.2, 112.6, 109.1
E–Pd distance (Å): 2.95, 2.91, 2.91, 2.90, 2.88, 2.86
formation energy from the elements (kcal/mol): -103, -105, -106, -106, -106, -108


## CaPdPb polymorphs (±7 meV/atom)

A) P-62m, 67.5 Å³ per formula unit, relative energy 10 meV/atom
   Ca: 5 Pd at 3.07–3.09 Å, 6 Pb at 3.23–3.35 Å, 6 Ca at 3.87–4.12 Å
   Pd: 6 Pb at 2.85 Å, 3 Ca at 3.09 Å
   Pd: 3 Pb at 2.87 Å, 6 Ca at 3.07 Å
   Pb: 4 Pd at 2.85–2.87 Å, 6 Ca at 3.23–3.35 Å, 2 Pb at 3.63 Å

B) Pnma, 68.8 Å³ per formula unit, relative energy 0 meV/atom
   Ca: 6 Pd at 3.09–3.70 Å, 6 Pb at 3.29–3.36 Å, 4 Ca at 3.73–3.95 Å
   Pd: 4 Pb at 2.74–2.87 Å, 6 Ca at 3.09–3.70 Å
   Pb: 4 Pd at 2.74–2.87 Å, 6 Ca at 3.29–3.36 Å